Relaxed crystal structure (calculated, machine-learned potential, ±0.7 kcal/mol per atom)

### HoCl2
Space group P4_2/mnm (No. 136), 6 atoms in the conventional cell
Cell: a = 6.452 Å, c = 4.307 Å
Ho ×2; neighbours 6 Cl at 2.78–2.80 Å
Cl ×4; neighbours 3 Ho at 2.78–2.80 Å
Volume 89.6 Å³ per formula unit, formation energy -157 kcal/mol
Same arrangement of atoms: IrCl2, RuO2, SnBr2, YbF2

---

Relaxed crystal structures (±0.05 eV per atom)

GdH3
Space group P6_3/mmc (No. 194), 8 atoms in the conventional cell
Cell: a = 3.702 Å, c = 6.629 Å
Gd ×2 at 0.6667 0.3333 0.7500; neighbours 11 H at 2.14–2.38 Å
H ×4 at 0.3333 0.6667 0.9066; neighbours 4 Gd at 2.28–2.38 Å
H ×2 at 0.0000 0.0000 0.2500; neighbours 3 Gd at 2.14 Å
Volume 39.3 Å³ per formula unit, formation energy -2.54 eV per formula unit

---

Ca2Co2O5
Space group Ima2 (No. 46), 36 atoms in the conventional cell
Cell: a = 14.946 Å, b = 5.457 Å, c = 5.238 Å
Ca ×8 at 0.6082 0.9795 0.5440; neighbours 8 O at 2.30–2.82 Å
Co ×4 at 0.7500 0.4405 0.5061; neighbours 4 O at 1.80–1.93 Å
Co ×4 at 0.0000 0.0000 0.0520; neighbours 6 O at 1.90–2.14 Å
O ×8 at 0.6409 0.9376 0.0724; neighbours 2 Co at 1.80–2.14 Å, 3 Ca at 2.33–2.82 Å
O ×4 at 0.7500 0.1143 0.6413; neighbours 2 Co at 1.92–1.93 Å, 2 Ca at 2.30 Å
O ×8 at 0.5127 0.2476 0.8003; neighbours 2 Co at 1.90 Å, 4 Ca at 2.43–2.57 Å
Volume 106.8 Å³ per formula unit, formation energy -19.26 eV per formula unit

---

MgTiS2
Space group R3m (No. 160), 12 atoms in the conventional cell
Cell: a = 3.460 Å, c = 19.178 Å
Mg ×3 at 0.0000 0.0000 0.1703; neighbours 6 S at 2.58–2.61 Å
Ti ×3 at 0.0000 0.0000 0.0030; neighbours 6 S at 2.52 Å
S ×3 at 0.3333 0.6667 0.2557; neighbours 3 Ti at 2.53 Å, 3 Mg at 2.58 Å
S ×3 at 0.3333 0.6667 0.0830; neighbours 3 Ti at 2.52 Å, 3 Mg at 2.61 Å
Volume 66.3 Å³ per formula unit, formation energy -5.62 eV per formula unit